Crystal structures (calculated, ±1.2 kcal/mol per atom)

WN2S2O2
Space group C2/c (No. 15), 28 atoms in the conventional cell
Cell: a = 8.399 Å, b = 8.434 Å, c = 8.649 Å, β = 100.37 °
W ×4; neighbours 2 O at 1.71 Å, 4 S at 2.32–3.29 Å
S ×8; neighbours 1 S at 2.10 Å, 2 W at 2.32–3.29 Å
N ×8; neighbours 1 N at 1.09 Å
O ×8; neighbours 1 W at 1.71 Å
Volume 150.7 Å³ per formula unit, formation energy −108 kcal/mol

Nb16N13
Space group Immm (No. 71), 58 atoms in the conventional cell
Cell: a = 6.183 Å, b = 8.657 Å, c = 12.367 Å
Nb ×8; neighbours 4 N at 2.16–2.19 Å
Nb ×4; neighbours 5 N at 2.19–2.22 Å
Nb ×8; neighbours 5 N at 2.18–2.27 Å
Nb ×8; neighbours 5 N at 2.17–2.28 Å
Nb ×4; neighbours 6 N at 2.13–2.20 Å
N ×2; neighbours 6 Nb at 2.13–2.19 Å
N ×16; neighbours 6 Nb at 2.16–2.19 Å
N ×4; neighbours 6 Nb at 2.18–2.27 Å
N ×2; neighbours 6 Nb at 2.20–2.28 Å
N ×2; neighbours 6 Nb at 2.18–2.22 Å
Volume 331.0 Å³ per formula unit, formation energy −718 kcal/mol